## Mg6WCd polymorphs (computed, ±7 meV/atom)

a) Amm2, 158.8 Å³ per formula unit, energy above the lowest 0 meV/atom; a = 4.530 Å, b = 7.437 Å, c = 9.427 Å
   Mg (0.000, 0.270, 0.118): 2 Cd at 2.87 Å, 9 Mg at 2.96–3.43 Å, 2 W at 2.98–3.04 Å
   Mg (0.000, 0.500, 0.849): 10 Mg at 2.90–3.24 Å, 2 W at 3.73 Å
   Mg (0.500, 0.260, 0.882): 2 Cd at 2.82–3.21 Å, 8 Mg at 2.84–3.38 Å, 2 W at 2.98 Å
   Mg (0.500, 0.500, 0.603): 10 Mg at 2.84–3.24 Å, 2 W at 3.07 Å
   Cd (0.500, 0.500, 0.165): 8 Mg at 2.82–3.21 Å, 2 W at 3.06 Å
   W (0.000, 0.500, 0.383): 12 Mg at 2.98–3.73 Å, 2 Cd at 3.06 Å
b) Amm2, 159.3 Å³ per formula unit, energy above the lowest 9 meV/atom; a = 4.882 Å, b = 6.117 Å, c = 10.666 Å
   Mg (0.500, 0.253, 0.081): 8 Mg at 3.03–3.09 Å, 2 Cd at 3.04–3.10 Å, 2 W at 3.06–3.09 Å
   Mg (0.000, 0.735, 0.413): 8 Mg at 2.87–3.25 Å, 2 W at 2.97 Å, 2 Cd at 3.05 Å
   Mg (0.000, 0.500, 0.177): 10 Mg at 2.89–3.25 Å, 2 W at 2.94 Å
   Mg (0.000, 0.000, 0.170): 2 Cd at 3.00 Å, 10 Mg at 3.04–3.10 Å
   Cd (0.500, 0.000, 0.334): 10 Mg at 3.00–3.10 Å, 2 W at 3.06 Å
   W (0.500, 0.500, 0.331): 10 Mg at 2.94–3.09 Å, 2 Cd at 3.06 Å